Lowest-energy products of mixtures of solids, 0 K (computed)

Ho2Te3 + Os: no products of lower energy found

ZnO + 3 Na2O -> Na6ZnO4
Formation energies (kJ/mol): ZnO −352.3; Na2O −414.0; Na6ZnO4 −1639.7.
ΔE = 1×(−1639.7) − 1×(−352.3) − 3×(−414.0) ≈ −45 ± 18 kJ/mol

3 SnS + 2 Ce -> 3 Sn + Ce2S3
Formation energies (kJ/mol): SnS −102.4; Ce 0.0; Sn 0.0; Ce2S3 −1189.0.
ΔE = 3×(0.0) + 1×(−1189.0) − 3×(−102.4) − 2×(0.0) ≈ −882 ± 30 kJ/mol

TbBr3 + LaBr3: no products of lower energy found